# Crystal structures (calculated, machine-learned potential, ±1.2 kcal/mol per atom)

### LaNdC4
Space group C2/m (No. 12), 12 atoms in the conventional cell
Cell: a = 7.533 Å, b = 3.854 Å, c = 7.531 Å, β = 118.44 °
La ×2 at 0.0000 0.5000 0.5000; neighbours 10 C at 2.63–2.84 Å, 6 La at 3.85–4.23 Å, 6 Nd at 3.85–4.23 Å
Nd ×2 at 0.0000 0.0000 0.0000; neighbours 10 C at 2.55–2.78 Å, 6 Nd at 3.85–4.23 Å, 6 La at 3.85–4.23 Å
C ×4 at 0.2025 0.0000 0.8080; neighbours 1 C at 1.29 Å, 3 Nd at 2.55–2.78 Å, 2 La at 2.84 Å
C ×4 at 0.6972 0.0000 0.2911; neighbours 1 C at 1.29 Å, 3 La at 2.63–2.82 Å, 2 Nd at 2.76 Å
Volume 96.1 Å³ per formula unit, formation energy −41 kcal/mol

### La2Ni5C3
Space group P4/mbm (No. 127), 20 atoms in the conventional cell
Cell: a = 8.334 Å, c = 4.004 Å
La ×4 at 0.8388 0.6612 0.0000; neighbours 4 C at 2.84 Å, 10 Ni at 3.00–3.13 Å, 7 La at 3.80–4.42 Å
Ni ×8 at 0.4250 0.2871 0.5000; neighbours 2 C at 1.88–1.92 Å, 5 Ni at 2.50–2.75 Å, 4 La at 3.00 Å
Ni ×2 at 0.0000 0.0000 0.0000; neighbours 2 C at 2.00 Å, 8 Ni at 2.75 Å, 4 La at 3.13 Å
C ×4 at 0.9425 0.4425 0.5000; neighbours 1 C at 1.36 Å, 2 Ni at 1.92 Å, 4 La at 2.84 Å
C ×2 at 0.0000 0.0000 0.5000; neighbours 6 Ni at 1.88–2.00 Å
Volume 139.0 Å³ per formula unit, formation energy −71 kcal/mol

### LaNiC2
Space group Amm2 (No. 38), 8 atoms in the conventional cell
Cell: a = 3.939 Å, b = 4.558 Å, c = 6.157 Å
La ×2 at 0.5000 0.0000 0.9989; neighbours 8 C at 2.80–2.81 Å, 6 Ni at 3.09 Å, 8 La at 3.83–4.56 Å
Ni ×2 at 0.0000 0.0000 0.6117; neighbours 4 C at 1.98–2.02 Å, 6 La at 3.09 Å
C ×4 at 0.0000 0.1486 0.3022; neighbours 1 C at 1.35 Å, 2 Ni at 1.98–2.02 Å, 4 La at 2.80–2.81 Å
Volume 55.3 Å³ per formula unit, formation energy −30 kcal/mol

### LaCO4
Space group P-6 (No. 174), 108 atoms in the conventional cell
Cell: a = 12.800 Å, c = 9.740 Å
La ×6 at 0.2302 0.1183 0.2603; neighbours 10 O at 2.50–3.17 Å
La ×6 at 0.5621 0.7820 0.2429; neighbours 10 O at 2.49–3.18 Å
La ×6 at 0.5476 0.1043 0.2429; neighbours 10 O at 2.50–3.19 Å
C ×3 at 0.5109 0.6426 0.5000; neighbours 3 O at 1.28–1.30 Å
C ×3 at 0.1088 0.2039 0.5000; neighbours 3 O at 1.28 Å
C ×3 at 0.4693 0.1673 0.5000; neighbours 3 O at 1.28 Å
C ×3 at 0.4243 0.8691 0.0000; neighbours 3 O at 1.28 Å
C ×3 at 0.7740 0.2356 0.0000; neighbours 3 O at 1.28 Å
C ×3 at 0.1804 0.2034 0.0000; neighbours 3 O at 1.28 Å
O ×3 at 0.5126 0.7448 0.5000; neighbours 1 C at 1.30 Å, 2 La at 2.57 Å
O ×6 at 0.5114 0.5955 0.3845; neighbours 1 C at 1.28 Å, 2 La at 2.54–2.58 Å
O ×3 at 0.1630 0.1417 0.5000; neighbours 1 C at 1.29 Å, 2 La at 2.56 Å
O ×6 at 0.1515 0.9176 0.3850; neighbours 1 C at 1.28 Å, 3 La at 2.55–3.17 Å
O ×3 at 0.5678 0.1634 0.5000; neighbours 1 C at 1.29 Å, 2 La at 2.59 Å
O ×6 at 0.4210 0.1674 0.3851; neighbours 1 C at 1.28 Å, 2 La at 2.51–2.55 Å
O ×3 at 0.4949 0.6915 0.0000; neighbours 1 C at 1.29 Å, 2 La at 2.58 Å
O ×6 at 0.4813 0.9018 0.1146; neighbours 1 C at 1.28 Å, 3 La at 2.56–3.18 Å
O ×3 at 0.5196 0.1673 0.0000; neighbours 1 C at 1.29 Å, 2 La at 2.58 Å
O ×6 at 0.7453 0.1789 0.1148; neighbours 1 C at 1.28 Å, 3 La at 2.54–3.19 Å
O ×3 at 0.1822 0.1036 0.0000; neighbours 1 C at 1.29 Å, 2 La at 2.59 Å
O ×6 at 0.1805 0.2517 0.1148; neighbours 1 C at 1.28 Å, 2 La at 2.51–2.53 Å
O ×2 at 0.0000 0.0000 0.2435; neighbours 3 La at 2.56 Å
O ×2 at 0.3333 0.6667 0.2553; neighbours 3 La at 2.54 Å
O ×2 at 0.6667 0.3333 0.2533; neighbours 3 La at 2.54 Å
O ×6 at 0.6735 0.6745 0.1833; neighbours 3 La at 2.49–2.53 Å
O ×6 at 0.6597 0.9995 0.3145; neighbours 3 La at 2.50 Å
Volume 76.8 Å³ per formula unit, formation energy −321 kcal/mol

### LaCO
Space group C2/m (No. 12), 12 atoms in the conventional cell
Cell: a = 7.071 Å, b = 3.975 Å, c = 7.305 Å, β = 96.08 °
La ×4 at 0.3138 0.0000 0.2911; neighbours 4 O at 2.40–2.42 Å, 4 C at 2.81–3.08 Å
C ×4 at 0.0452 0.0000 0.9306; neighbours 1 C at 1.25 Å, 4 La at 2.81–3.08 Å
O ×4 at 0.1508 0.5000 0.3779; neighbours 4 La at 2.40–2.42 Å
Volume 51.1 Å³ per formula unit, formation energy −149 kcal/mol

### La2CO5
Space group Ama2 (No. 40), 192 atoms in the conventional cell
Cell: a = 31.816 Å, b = 12.173 Å, c = 7.028 Å
La ×8 at 0.4224 0.3355 0.3248; neighbours 8 O at 2.40–2.96 Å
La ×8 at 0.3266 0.0024 0.6626; neighbours 8 O at 2.39–2.93 Å
La ×8 at 0.6726 0.3333 0.6566; neighbours 8 O at 2.40–2.93 Å
La ×8 at 0.0774 0.4999 0.8309; neighbours 8 O at 2.40–2.93 Å
La ×8 at 0.5764 0.3352 0.3253; neighbours 8 O at 2.39–2.90 Å
La ×8 at 0.6726 0.1685 0.1625; neighbours 8 O at 2.40–2.93 Å
C ×4 at 0.7500 0.1406 0.5195; neighbours 3 O at 1.28 Å
C ×4 at 0.0000 0.5000 0.5478; neighbours 3 O at 1.28 Å
C ×8 at 0.4999 0.1931 0.4669; neighbours 3 O at 1.28 Å
C ×4 at 0.2500 0.1672 0.4397; neighbours 3 O at 1.28 Å
C ×4 at 0.7500 0.0267 0.0215; neighbours 3 O at 1.28 Å
O ×8 at 0.1549 0.3328 0.3277; neighbours 4 La at 2.42–2.46 Å
O ×8 at 0.7854 0.3329 0.0276; neighbours 1 C at 1.28 Å, 3 La at 2.58–2.93 Å
O ×8 at 0.4048 0.1666 0.1622; neighbours 4 La at 2.42–2.46 Å
O ×8 at 0.9048 0.1660 0.1593; neighbours 4 La at 2.42–2.46 Å
O ×4 at 0.2500 0.4506 0.1100; neighbours 1 C at 1.28 Å, 2 La at 2.54 Å
O ×8 at 0.4993 0.2840 0.3760; neighbours 1 C at 1.28 Å, 2 La at 2.55 Å
O ×4 at 0.7500 0.3328 0.7580; neighbours 1 C at 1.28 Å, 2 La at 2.57 Å
O ×8 at 0.9016 0.0007 0.6596; neighbours 4 La at 2.39–2.43 Å
O ×8 at 0.4643 0.3493 0.0094; neighbours 1 C at 1.28 Å, 3 La at 2.59–2.90 Å
O ×8 at 0.7146 0.1844 0.4761; neighbours 1 C at 1.28 Å, 3 La at 2.59–2.93 Å
O ×8 at 0.6548 0.5000 0.8258; neighbours 4 La at 2.42–2.46 Å
O ×8 at 0.9649 0.3520 0.0122; neighbours 1 C at 1.28 Å, 3 La at 2.57–2.96 Å
O ×8 at 0.9646 0.5000 0.4599; neighbours 1 C at 1.28 Å, 3 La at 2.57–2.93 Å
O ×8 at 0.1515 0.1675 0.8280; neighbours 4 La at 2.39–2.42 Å
O ×4 at 0.7500 0.1173 0.1130; neighbours 1 C at 1.28 Å, 2 La at 2.57 Å
O ×8 at 0.2146 0.0172 0.9771; neighbours 1 C at 1.28 Å, 3 La at 2.58–2.93 Å
O ×4 at 0.5000 0.0000 0.2296; neighbours 1 C at 1.28 Å, 2 La at 2.56 Å
Volume 113.4 Å³ per formula unit, formation energy −574 kcal/mol

### La2C3O17
Space group Pccn (No. 56), 88 atoms in the conventional cell
Cell: a = 7.043 Å, b = 9.779 Å, c = 19.493 Å
La ×4 at 0.2500 0.2500 0.3229; neighbours 10 O at 2.35–2.83 Å
La ×4 at 0.2500 0.7500 0.3128; neighbours 9 O at 2.47–2.95 Å
C ×4 at 0.2500 0.7500 0.1155; neighbours 2 O at 1.16 Å
C ×8 at 0.4763 0.9975 0.2826; neighbours 3 O at 1.28 Å
O ×8 at 0.2251 0.0924 0.0959; neighbours 1 O at 1.21 Å
O ×8 at 0.2236 0.3155 0.4387; neighbours 1 O at 1.33 Å, 1 La at 2.35 Å
O ×8 at 0.1029 0.7949 0.4256; neighbours 1 O at 1.35 Å, 1 La at 2.47 Å
O ×8 at 0.3600 0.0166 0.5580; neighbours 1 O at 1.21 Å
O ×8 at 0.3941 0.8072 0.1164; neighbours 1 C at 1.16 Å, 1 La at 2.83 Å
O ×4 at 0.2500 0.7500 0.9642; neighbours 2 O at 1.35 Å, 1 La at 2.95 Å
O ×8 at 0.0333 0.1174 0.2417; neighbours 1 C at 1.28 Å, 2 La at 2.55–2.61 Å
O ×8 at 0.0430 0.8859 0.2356; neighbours 1 C at 1.28 Å, 2 La at 2.48–2.71 Å
O ×8 at 0.3414 0.9965 0.3266; neighbours 1 C at 1.28 Å, 2 La at 2.51–2.56 Å
Volume 335.6 Å³ per formula unit, formation energy −724 kcal/mol

### La2CO5
Space group C2/c (No. 15), 96 atoms in the conventional cell
Cell: a = 12.172 Å, b = 7.029 Å, c = 16.416 Å, β = 104.30 °
La ×8 at 0.4483 0.5872 0.0951; neighbours 8 O at 2.40–2.93 Å
La ×8 at 0.2838 0.9190 0.5948; neighbours 8 O at 2.40–2.96 Å
La ×8 at 0.6137 0.0815 0.0972; neighbours 8 O at 2.39–2.90 Å
C ×4 at 0.5000 0.3040 0.2500; neighbours 3 O at 1.28 Å
C ×8 at 0.3070 0.7231 0.2502; neighbours 3 O at 1.28 Å
O ×8 at 0.8969 0.0817 0.9405; neighbours 4 La at 2.42–2.46 Å
O ×8 at 0.2833 0.1319 0.2485; neighbours 1 C at 1.28 Å, 2 La at 2.55 Å
O ×8 at 0.3755 0.7684 0.3202; neighbours 1 C at 1.28 Å, 3 La at 2.57–2.96 Å
O ×8 at 0.4764 0.2162 0.1792; neighbours 1 C at 1.28 Å, 3 La at 2.57–2.93 Å
O ×8 at 0.7704 0.9157 0.0597; neighbours 4 La at 2.42–2.46 Å
O ×4 at 0.5000 0.5143 0.7500; neighbours 1 C at 1.28 Å, 2 La at 2.57 Å
O ×8 at 0.3256 0.2342 0.6787; neighbours 1 C at 1.28 Å, 3 La at 2.59–2.90 Å
O ×8 at 0.4336 0.0842 0.5530; neighbours 4 La at 2.39–2.43 Å
Volume 113.4 Å³ per formula unit, formation energy −574 kcal/mol

---

# Crystal structures (±5 kJ/mol per atom)

### La2C2S2O15
Space group P2_1/c (No. 14), 84 atoms in the conventional cell
Cell: a = 9.768 Å, b = 10.118 Å, c = 14.251 Å, β = 121.03 °
La ×4 at 0.2112 0.7182 0.4057
La ×4 at 0.5455 0.9545 0.2861
C ×4 at 0.4418 0.9425 0.4805
C ×4 at 0.4951 0.4987 0.4449
S ×4 at 0.7632 0.6769 0.2428
S ×4 at 0.2149 0.7931 0.6519
O ×4 at 0.4244 0.8741 0.4017
O ×4 at 0.3666 0.9205 0.5287
O ×4 at 0.3889 0.5665 0.3696
O ×4 at 0.5941 0.4283 0.4365
O ×4 at 0.0752 0.4521 0.2796
O ×4 at 0.7239 0.7612 0.4583
O ×4 at 0.0349 0.9522 0.3132
O ×4 at 0.9398 0.6727 0.3122
O ×4 at 0.6988 0.5743 0.2838
O ×4 at 0.7121 0.6551 0.1290
O ×4 at 0.7107 0.8075 0.2581
O ×4 at 0.1388 0.7244 0.5461
O ×4 at 0.3905 0.7662 0.7126
O ×4 at 0.1454 0.7485 0.7164
O ×4 at 0.1946 0.9367 0.6346
Volume 301.7 Å³ per formula unit, formation energy -3619 kJ/mol

### La9CSb5O4
Space group P4/n (No. 85), 38 atoms in the conventional cell, origin choice 2
Cell: a = 10.453 Å, c = 9.422 Å
La ×2 at 0.2500 0.2500 0.3196
La ×8 at 0.3543 0.5462 0.6580
La ×8 at 0.1706 0.4771 0.9960
Sb ×2 at 0.2500 0.2500 0.6866
Sb ×8 at 0.3477 0.5555 0.3019
C ×2 at 0.2500 0.2500 0.0682
O ×8 at 0.3718 0.5246 0.9023
Volume 514.7 Å³ per formula unit, formation energy -3857 kJ/mol

### La7Os4C9
Space group C2/m (No. 12), 40 atoms in the conventional cell
Cell: a = 11.939 Å, b = 5.389 Å, c = 11.941 Å, β = 110.67 °
La ×4 at 0.1272 0.5000 0.3437
La ×4 at 0.8526 0.0000 0.1778
La ×4 at 0.8612 0.0000 0.8821
La ×2 at 0.5000 0.5000 0.5000
Os ×4 at 0.6429 0.0000 0.6403
Os ×4 at 0.9338 0.5000 0.0712
C ×4 at 0.1151 0.5000 0.7898
C ×4 at 0.0761 0.0000 0.3177
C ×4 at 0.1089 0.5000 0.1126
C ×4 at 0.8058 0.0000 0.6436
C ×2 at 0.5000 0.0000 0.5000
Volume 359.4 Å³ per formula unit, formation energy -560 kJ/mol

### La2CP
Space group P1 (No. 1), 32 atoms in the conventional cell
Cell: a = 8.851 Å, b = 8.851 Å, c = 9.003 Å, α = 90.31 °, β = 90.06 °, γ = 90.20 °
La ×1 at 0.8220 0.8099 0.2046
La ×1 at 0.0621 0.4315 0.0456
La ×1 at 0.8196 0.6988 0.7980
La ×1 at 0.9354 0.0481 0.5614
La ×1 at 0.4558 0.9378 0.9298
La ×1 at 0.9448 0.4453 0.4477
La ×1 at 0.3167 0.2038 0.3191
La ×1 at 0.6998 0.3053 0.8138
La ×1 at 0.5688 0.9383 0.5611
La ×1 at 0.2907 0.3256 0.6926
La ×1 at 0.6891 0.1808 0.1835
La ×1 at 0.4322 0.5630 0.0689
La ×1 at 0.1846 0.6908 0.6897
La ×1 at 0.1907 0.7950 0.3225
La ×1 at 0.0442 0.0626 0.9294
La ×1 at 0.5480 0.5681 0.4394
P ×1 at 0.2559 0.0047 0.6235
P ×1 at 0.3766 0.2459 0.9983
P ×1 at 0.5006 0.6276 0.7568
P ×1 at 0.5000 0.8780 0.2467
P ×1 at 0.1275 0.7539 0.0035
P ×1 at 0.7515 0.5011 0.1247
P ×1 at 0.0071 0.1264 0.2529
P ×1 at 0.6286 0.2568 0.4994
C ×1 at 0.7472 0.9939 0.7995
C ×1 at 0.9798 0.4510 0.7490
C ×1 at 0.9491 0.7508 0.4861
C ×1 at 0.9972 0.2989 0.7571
C ×1 at 0.7473 0.0153 0.9486
C ×1 at 0.7979 0.7324 0.4962
C ×1 at 0.2483 0.4814 0.4500
C ×1 at 0.2559 0.5019 0.3010
Volume 88.2 Å³ per formula unit, formation energy -381 kJ/mol

### La3PbC
Space group Pm-3m (No. 221), 5 atoms in the conventional cell
Cell: a = 5.200 Å
La ×3 at 0.0000 0.5000 0.0000
Pb ×1 at 0.5000 0.5000 0.5000
C ×1 at 0.0000 0.0000 0.0000
Volume 140.6 Å³ per formula unit, formation energy -243 kJ/mol

### La5Pb3C
Space group P6_3/mcm (No. 193), 18 atoms in the conventional cell
Cell: a = 9.455 Å, c = 6.941 Å
La ×6 at 0.0000 0.7850 0.7500
La ×4 at 0.6667 0.3333 0.5000
Pb ×6 at 0.0000 0.4101 0.7500
C ×2 at 0.0000 0.0000 0.5000
Volume 268.7 Å³ per formula unit, formation energy -598 kJ/mol

### La3SnC
Space group Pm-3m (No. 221), 5 atoms in the conventional cell
Cell: a = 5.194 Å
La ×3 at 0.0000 0.5000 0.5000
Sn ×1 at 0.0000 0.0000 0.0000
C ×1 at 0.5000 0.5000 0.5000
Volume 140.1 Å³ per formula unit, formation energy -260 kJ/mol

### La3TlC
Space group Pm-3m (No. 221), 5 atoms in the conventional cell
Cell: a = 5.207 Å
La ×3 at 0.0000 0.5000 0.0000
Tl ×1 at 0.5000 0.5000 0.5000
C ×1 at 0.0000 0.0000 0.0000
Volume 141.2 Å³ per formula unit, formation energy -176 kJ/mol